## Crystal structures (computed, ±1.2 kcal/mol per atom)

SmPdGe
Space group Pnma (No. 62), 36 atoms in the conventional cell
Cell: a = 21.208 Å, b = 4.413 Å, c = 7.565 Å
Sm ×4 at 0.8332 0.7500 0.7118; neighbours 6 Pd at 3.01–3.13 Å, 6 Ge at 3.15–3.23 Å, 8 Sm at 3.59–4.93 Å
Sm ×4 at 0.6664 0.7500 0.7940; neighbours 6 Ge at 3.02–3.12 Å, 6 Pd at 3.16–3.23 Å, 8 Sm at 3.56–4.93 Å
Sm ×4 at 0.5012 0.7500 0.7133; neighbours 6 Pd at 2.96–3.16 Å, 6 Ge at 3.06–3.22 Å, 8 Sm at 3.56–4.87 Å
Ge ×4 at 0.5703 0.7500 0.0901; neighbours 4 Pd at 2.55–2.85 Å, 6 Sm at 3.03–3.21 Å
Ge ×4 at 0.7688 0.7500 0.0892; neighbours 3 Pd at 2.56–2.59 Å, 1 Ge at 2.73 Å, 6 Sm at 3.03–3.23 Å
Ge ×4 at 0.8975 0.7500 0.0893; neighbours 3 Pd at 2.55–2.62 Å, 1 Ge at 2.73 Å, 6 Sm at 3.02–3.22 Å
Pd ×4 at 0.7370 0.7500 0.4197; neighbours 3 Ge at 2.56–2.59 Å, 6 Sm at 3.01–3.20 Å, 1 Pd at 3.04 Å
Pd ×4 at 0.9358 0.7500 0.4179; neighbours 4 Ge at 2.57–2.85 Å, 6 Sm at 3.01–3.23 Å
Pd ×4 at 0.5938 0.7500 0.4212; neighbours 3 Ge at 2.55 Å, 6 Sm at 2.96–3.21 Å, 1 Pd at 3.04 Å
Volume 59.0 Å³ per formula unit, formation energy -74 kcal/mol

---

SmPdGe
Space group C2/m (No. 12), 12 atoms in the conventional cell
Cell: a = 10.347 Å, b = 4.374 Å, c = 7.115 Å, β = 132.29 °
Sm ×4 at 0.9527 0.5000 0.6918; neighbours 6 Pd at 3.04–3.21 Å, 6 Ge at 3.07–3.26 Å, 6 Sm at 3.47–4.37 Å
Ge ×4 at 0.6592 0.5000 0.1007; neighbours 3 Pd at 2.52–2.76 Å, 1 Ge at 2.56 Å, 6 Sm at 3.07–3.26 Å
Pd ×4 at 0.8215 0.0000 0.2672; neighbours 3 Ge at 2.52–2.76 Å, 1 Pd at 2.86 Å, 6 Sm at 3.04–3.21 Å
Volume 59.6 Å³ per formula unit, formation energy -67 kcal/mol